Crystal structures (computed, ±0.05 eV/atom)

Na6Hf4Si7Ge4S5O48
Space group P1 (No. 1), 222 atoms in the conventional cell
Cell: a = 8.551 Å, b = 15.028 Å, c = 22.120 Å, α = 90.50 °, β = 90.37 °, γ = 90.18 °
Na: neighbours 5 to 8 O at 2.22–3.05 Å
Hf: neighbours 6 O at 1.89–2.40 Å
Si: neighbours 4 O at 1.59–1.68 Å
Ge: neighbours 4 to 6 O at 1.70–2.20 Å
S: neighbours 4 O at 1.43–1.52 Å
O: neighbours 0 to 1 Si at 1.59–1.68 Å, 0 to 1 Ge at 1.70–2.20 Å, 0 to 2 Na at 2.22–3.05 Å, 0 to 1 Hf at 1.89–2.40 Å, 0 to 1 S at 1.43–1.52 Å
Volume 947.4 Å³ per formula unit, formation energy -2.499 eV/atom

Na2HfSi2GeSO12
Space group P1 (No. 1), 114 atoms in the conventional cell
Cell: a = 8.666 Å, b = 8.701 Å, c = 21.905 Å, α = 89.19 °, β = 89.70 °, γ = 60.22 °
Na: neighbours 6 to 10 O at 2.22–3.04 Å
Hf: neighbours 6 O at 1.94–2.21 Å
Si: neighbours 4 O at 1.59–1.66 Å
Ge: neighbours 4 to 6 O at 1.73–2.20 Å
S: neighbours 4 O at 1.43–1.49 Å
O: neighbours 0 to 1 S at 1.43–1.49 Å, 0 to 1 Ge at 1.73–2.20 Å, 0 to 2 Na at 2.22–3.04 Å, 0 to 1 Si at 1.59–1.66 Å, 0 to 1 Hf at 1.94–2.21 Å
Volume 238.9 Å³ per formula unit, formation energy -2.566 eV/atom

Na10Hf4Si9Ge4S3O48
Space group P1 (No. 1), 234 atoms in the conventional cell
Cell: a = 8.740 Å, b = 15.058 Å, c = 22.161 Å, α = 89.61 °, β = 89.36 °, γ = 89.79 °
Na: neighbours 5 to 9 O at 2.21–3.05 Å
Hf: neighbours 6 O at 1.93–2.34 Å
Si: neighbours 4 O at 1.59–1.68 Å
Ge: neighbours 4 to 6 O at 1.73–2.18 Å
S: neighbours 4 O at 1.43–1.50 Å
O: neighbours 0 to 1 S at 1.43–1.50 Å, 0 to 1 Hf at 1.93–2.34 Å, 0 to 3 Na at 2.21–3.05 Å, 0 to 1 Ge at 1.73–2.18 Å, 0 to 1 Si at 1.59–1.68 Å
Volume 972.1 Å³ per formula unit, formation energy -2.641 eV/atom

Na3HfTaGe3O12
Space group Cc (No. 9), 80 atoms in the conventional cell
Cell: a = 15.883 Å, b = 9.295 Å, c = 9.125 Å, β = 124.53 °
Na ×4 at 0.2472 0.7648 0.4918; neighbours 6 O at 2.32–2.57 Å
Na ×4 at 0.5024 0.8784 0.7505; neighbours 7 O at 2.38–3.00 Å
Na ×4 at 0.8172 0.0595 0.8729; neighbours 6 O at 2.38–2.87 Å
Hf ×4 at 0.3946 0.7506 0.3623; neighbours 6 O at 1.96–2.14 Å
Ta ×4 at 0.6053 0.7482 0.1431; neighbours 6 O at 1.89–2.05 Å
Ge ×4 at 0.5017 0.5414 0.7638; neighbours 4 O at 1.71–1.77 Å
Ge ×4 at 0.6431 0.1060 0.0464; neighbours 4 O at 1.71–1.77 Å
Ge ×4 at 0.3562 0.1073 0.4539; neighbours 4 O at 1.71–1.77 Å
O ×4 at 0.3466 0.9234 0.4457; neighbours 1 Ge at 1.71 Å, 1 Hf at 2.10 Å, 2 Na at 2.37–2.50 Å
O ×4 at 0.6518 0.9173 0.0601; neighbours 1 Ge at 1.76 Å, 1 Ta at 2.05 Å, 3 Na at 2.48–2.57 Å
O ×4 at 0.5630 0.4173 0.7062; neighbours 1 Ge at 1.77 Å, 1 Ta at 1.89 Å
O ×4 at 0.9330 0.9463 0.8227; neighbours 1 Ge at 1.71 Å, 1 Hf at 2.03 Å, 1 Na at 2.38 Å
O ×4 at 0.7478 0.1699 0.2427; neighbours 1 Ge at 1.72 Å, 1 Hf at 2.08 Å, 2 Na at 2.39–2.44 Å
O ×4 at 0.2547 0.1993 0.2725; neighbours 1 Ge at 1.75 Å, 1 Ta at 2.01 Å, 2 Na at 2.41–2.52 Å
O ×4 at 0.6352 0.1397 0.8481; neighbours 1 Ge at 1.77 Å, 1 Ta at 1.95 Å, 2 Na at 2.87–3.00 Å
O ×4 at 0.3701 0.1583 0.6472; neighbours 1 Ge at 1.72 Å, 1 Hf at 1.96 Å
O ×4 at 0.5372 0.1670 0.0328; neighbours 1 Ge at 1.71 Å, 1 Hf at 2.04 Å, 1 Na at 2.38 Å
O ×4 at 0.4661 0.1751 0.4728; neighbours 1 Ge at 1.77 Å, 1 Ta at 1.98 Å, 1 Na at 2.45 Å
O ×4 at 0.4132 0.6500 0.5895; neighbours 1 Ge at 1.73 Å, 1 Hf at 2.14 Å, 3 Na at 2.49–2.57 Å
O ×4 at 0.5935 0.6518 0.9349; neighbours 1 Ge at 1.74 Å, 1 Ta at 2.01 Å, 2 Na at 2.32–2.57 Å
Volume 277.5 Å³ per formula unit, formation energy -2.506 eV/atom

HfNiGe
Space group Pnma (No. 62), 12 atoms in the conventional cell
Cell: a = 6.485 Å, b = 3.839 Å, c = 7.282 Å
Hf ×4 at 0.5192 0.2500 0.3116; neighbours 6 Ge at 2.72–3.52 Å, 6 Ni at 2.83–3.07 Å, 6 Hf at 3.36–3.84 Å
Ni ×4 at 0.6405 0.2500 0.9379; neighbours 4 Ge at 2.40–2.48 Å, 2 Ni at 2.80 Å, 6 Hf at 2.83–3.07 Å
Ge ×4 at 0.2660 0.2500 0.8836; neighbours 4 Ni at 2.40–2.48 Å, 6 Hf at 2.72–3.52 Å
Volume 45.3 Å³ per formula unit, formation energy -0.846 eV/atom

Hf3GeO8
Space group I-42m (No. 121), 24 atoms in the conventional cell
Cell: a = 4.972 Å, c = 10.376 Å
Hf ×4 at 0.5000 0.0000 0.7500; neighbours 8 O at 2.03–2.43 Å
Hf ×2 at 0.0000 0.0000 0.0000; neighbours 8 O at 2.15–2.22 Å
Ge ×2 at 0.5000 0.5000 0.0000; neighbours 4 O at 1.77 Å
O ×8 at 0.8034 0.1966 0.8412; neighbours 3 Hf at 2.03–2.15 Å
O ×8 at 0.7862 0.2138 0.5899; neighbours 1 Ge at 1.77 Å, 3 Hf at 2.22–2.43 Å
Volume 128.3 Å³ per formula unit, formation energy -3.414 eV/atom